Crystal structures (computed, ±0.05 eV per atom)

### La8Al7GaO24
Space group Pm-3m (No. 221), 40 atoms in the conventional cell
Cell: a = 7.560 Å
La ×8 at 0.2506 0.2506 0.2506
Al ×3 at 0.0000 0.0000 0.5000
Al ×3 at 0.0000 0.5000 0.5000
Al ×1 at 0.5000 0.5000 0.5000
Ga ×1 at 0.0000 0.0000 0.0000
O ×6 at 0.0000 0.2552 0.0000
O ×12 at 0.0000 0.2506 0.5000
O ×6 at 0.5000 0.2504 0.5000
Volume 432.1 Å³ per formula unit, formation energy -146.15 eV per formula unit
Same arrangement of atoms: Sr8CoFe7O24, Ca8Mn7TiO24, Ca8Mn7CrO24

### La2Pd4Al3Ga
Space group P-4m2 (No. 115), 10 atoms in the conventional cell
Cell: a = 4.411 Å, c = 9.911 Å
La ×2 at 0.0000 0.5000 0.7492
Al ×1 at 0.5000 0.5000 0.0000
Al ×2 at 0.0000 0.5000 0.3788
Ga ×1 at 0.0000 0.0000 0.0000
Pd ×1 at 0.0000 0.0000 0.5000
Pd ×1 at 0.5000 0.5000 0.5000
Pd ×2 at 0.0000 0.5000 0.1290
Volume 192.8 Å³ per formula unit, formation energy -8.89 eV per formula unit

### Lu3Al3Ga2O12
Space group Ia-3d (No. 230), 160 atoms in the conventional cell
Cell: a = 11.981 Å
Lu ×24 at 0.8750 0.5000 0.2500
Al ×24 at 0.7500 0.3750 0.5000
Ga ×16 at 0.7500 0.2500 0.2500
O ×96 at 0.9447 0.1527 0.4702
Volume 215.0 Å³ per formula unit, formation energy -68.08 eV per formula unit
Same arrangement of atoms: Ca3Mo2Si3O12, Sr3Tm2Ge3O12, Ca3Bi2Ge3O12, Mg3Si3Sb2O12

* * *

Crystal structures (±0.05 eV/atom)

Mg14AlGa
Space group P-6m2 (No. 187), 16 atoms in the conventional cell
Cell: a = 6.266 Å, c = 10.184 Å
Mg ×3; neighbours 10 Mg at 3.12–3.14 Å, 2 Al at 3.13 Å
Mg ×3; neighbours 10 Mg at 3.12–3.14 Å, 2 Ga at 3.13 Å
Mg ×6; neighbours 10 Mg at 3.10–3.17 Å, 1 Al at 3.11 Å, 1 Ga at 3.11 Å
Mg ×2; neighbours 12 Mg at 3.12 Å
Al ×1; neighbours 12 Mg at 3.11–3.13 Å
Ga ×1; neighbours 12 Mg at 3.11–3.13 Å
Volume 346.3 Å³ per formula unit, formation energy -0.008 eV/atom
Same arrangement of atoms: Mg14CoCd, Mg14CeZn, Mg14YBi, RbMg14Ga

---

Mg17Al11Ga
Space group Cm (No. 8), 58 atoms in the conventional cell
Cell: a = 10.471 Å, b = 14.810 Å, c = 9.070 Å, β = 125.24 °
Mg ×2; neighbours 5 Mg at 3.04–3.52 Å, 6 Al at 3.08 Å
Mg ×2; neighbours 4 Mg at 3.11 Å, 11 Al at 3.18 Å, 1 Ga at 3.21 Å
Mg ×2; neighbours 6 Mg at 3.03–3.52 Å, 6 Al at 3.07 Å
Mg ×2; neighbours 5 Al at 2.87–3.16 Å, 8 Mg at 3.03–3.52 Å
Mg ×2; neighbours 1 Ga at 2.84 Å, 4 Al at 2.96–3.15 Å, 7 Mg at 3.04–3.14 Å
Mg ×4; neighbours 4 Al at 2.87–3.15 Å, 8 Mg at 3.04–3.52 Å, 1 Ga at 3.15 Å
Mg ×4; neighbours 4 Al at 2.88–3.16 Å, 1 Ga at 2.94 Å, 8 Mg at 3.04–3.52 Å
Mg ×4; neighbours 5 Al at 2.88–3.16 Å, 7 Mg at 3.04–3.14 Å
Mg ×4; neighbours 6 Mg at 3.04–3.52 Å, 5 Al at 3.08 Å, 1 Ga at 3.09 Å
Mg ×4; neighbours 5 Al at 2.88–3.17 Å, 8 Mg at 3.04–3.52 Å
Mg ×4; neighbours 5 Al at 2.88–3.16 Å, 7 Mg at 3.04–3.14 Å
Al ×2; neighbours 1 Ga at 2.68 Å, 2 Al at 2.75 Å, 8 Mg at 2.87–3.20 Å
Al ×4; neighbours 3 Al at 2.69–2.75 Å, 8 Mg at 2.87–3.19 Å
Al ×4; neighbours 2 Al at 2.69–2.74 Å, 1 Ga at 2.77 Å, 8 Mg at 2.88–3.18 Å
Al ×4; neighbours 3 Al at 2.69–2.75 Å, 8 Mg at 2.88–3.19 Å
Al ×4; neighbours 3 Al at 2.69–2.75 Å, 8 Mg at 2.88–3.19 Å
Al ×4; neighbours 3 Al at 2.69–2.75 Å, 8 Mg at 2.88–3.19 Å
Ga ×2; neighbours 3 Al at 2.68–2.77 Å, 8 Mg at 2.84–3.21 Å
Volume 574.4 Å³ per formula unit, formation energy -0.038 eV/atom

---

Al3GaN4
Space group Pm (No. 6), 8 atoms in the conventional cell
Cell: a = 5.028 Å, b = 3.121 Å, c = 5.404 Å, β = 90.04 °
Al ×1; neighbours 4 N at 1.87–1.90 Å
Al ×1; neighbours 4 N at 1.89 Å
Al ×1; neighbours 4 N at 1.89 Å
Ga ×1; neighbours 4 N at 1.93–1.96 Å
N ×1; neighbours 3 Al at 1.89 Å, 1 Ga at 1.96 Å
N ×1; neighbours 4 Al at 1.90 Å
N ×1; neighbours 2 Al at 1.87–1.89 Å, 2 Ga at 1.93 Å
N ×1; neighbours 3 Al at 1.88–1.90 Å, 1 Ga at 1.94 Å
Volume 84.8 Å³ per formula unit, formation energy -1.388 eV/atom

---

Al2GaN3
Space group Cm (No. 8), 24 atoms in the conventional cell
Cell: a = 11.456 Å, b = 3.128 Å, c = 7.402 Å, β = 104.78 °
Al ×2; neighbours 4 N at 1.88–1.91 Å
Al ×2; neighbours 4 N at 1.88 Å
Al ×2; neighbours 4 N at 1.89 Å
Al ×2; neighbours 4 N at 1.89 Å
Ga ×2; neighbours 4 N at 1.93–1.95 Å
Ga ×2; neighbours 4 N at 1.93–1.96 Å
N ×2; neighbours 3 Al at 1.89 Å, 1 Ga at 1.95 Å
N ×2; neighbours 3 Al at 1.89 Å, 1 Ga at 1.96 Å
N ×2; neighbours 4 Al at 1.90 Å
N ×2; neighbours 1 Al at 1.88 Å, 3 Ga at 1.93 Å
N ×2; neighbours 2 Al at 1.88–1.90 Å, 2 Ga at 1.93 Å
N ×2; neighbours 3 Al at 1.88 Å, 1 Ga at 1.94 Å
Volume 64.1 Å³ per formula unit, formation energy -1.307 eV/atom

---

AlGaN2
Space group P-4m2 (No. 115), 4 atoms in the conventional cell
Cell: a = 3.135 Å, c = 4.417 Å
Al ×1; neighbours 4 N at 1.89 Å
Ga ×1; neighbours 4 N at 1.95 Å
N ×2; neighbours 2 Al at 1.89 Å, 2 Ga at 1.95 Å
Volume 43.4 Å³ per formula unit, formation energy -1.136 eV/atom
Same arrangement of atoms: ZnHgTe2, In2AsTe, ZnGeP2, In2AsSe

---

Na3AlGaP3O12
Space group P1 (No. 1), 80 atoms in the conventional cell
Cell: a = 8.538 Å, b = 8.578 Å, c = 12.159 Å, α = 89.24 °, β = 89.99 °, γ = 89.97 °
Na: neighbours 6 to 9 O at 2.26–3.00 Å
Al: neighbours 6 O at 1.82–2.01 Å
Ga: neighbours 6 O at 1.88–2.07 Å
P: neighbours 4 O at 1.51–1.55 Å
O: neighbours 1 P at 1.51–1.55 Å, 0 to 1 Al at 1.82–2.01 Å, 0 to 3 Na at 2.26–3.00 Å, 0 to 1 Ga at 1.88–2.07 Å
Volume 222.6 Å³ per formula unit, formation energy -2.673 eV/atom

---

NaAlGaPS2O12
Space group P1 (No. 1), 108 atoms in the conventional cell
Cell: a = 8.140 Å, b = 8.144 Å, c = 21.647 Å, α = 89.87 °, β = 90.00 °, γ = 60.04 °
Na: neighbours 6 to 7 O at 2.29–3.01 Å
Al: neighbours 6 O at 1.77–2.01 Å
Ga: neighbours 6 O at 1.84–2.05 Å
P: neighbours 4 O at 1.51–1.54 Å
S: neighbours 4 O at 1.45–1.47 Å
O: neighbours 0 to 1 P at 1.51–1.54 Å, 0 to 1 Ga at 1.84–2.05 Å, 0 to 1 S at 1.45–1.47 Å, 0 to 1 Al at 1.77–2.01 Å, 0 to 1 Na at 2.29–3.01 Å
Volume 207.2 Å³ per formula unit, formation energy -2.241 eV/atom

---

Na3Al2Ga2P3S3O24
Space group P1 (No. 1), 111 atoms in the conventional cell
Cell: a = 8.331 Å, b = 8.342 Å, c = 21.374 Å, α = 90.66 °, β = 90.17 °, γ = 119.88 °
Na: neighbours 6 to 8 O at 2.18–2.99 Å
Al: neighbours 6 O at 1.77–2.06 Å
Ga: neighbours 6 O at 1.84–2.28 Å
P: neighbours 4 O at 1.51–1.54 Å
S: neighbours 4 O at 1.45–1.48 Å
O: neighbours 0 to 1 P at 1.51–1.54 Å, 0 to 1 Ga at 1.84–2.28 Å, 0 to 2 Na at 2.18–2.99 Å, 0 to 1 S at 1.45–1.48 Å, 0 to 1 Al at 1.77–2.06 Å
Volume 429.3 Å³ per formula unit, formation energy -2.353 eV/atom